Polymorphs of SrCaPrSbO6 (computed, ±7 meV/atom)

A) P42_12, 143.3 Å³ per formula unit, relative energy 65 meV/atom; a = 5.819 Å, c = 8.462 Å
   Sr: 8 O at 2.62–2.91 Å
   Ca: 8 O at 2.52–2.91 Å
   Pr: 6 O at 2.22–2.32 Å
   Sb: 6 O at 1.95–1.99 Å
   O: 1 Sb at 1.95–1.99 Å, 1 Pr at 2.22–2.32 Å, 0 to 4 Ca at 2.52–2.91 Å, 0 to 4 Sr at 2.62–2.91 Å

B) F-43m, 137.4 Å³ per formula unit, relative energy 147 meV/atom; a = 8.191 Å
   Sr: 12 O at 2.90 Å
   Ca: 6 O at 2.16 Å
   Pr: 12 O at 2.90 Å
   Sb: 6 O at 1.94 Å
   O: 1 Sb at 1.94 Å, 1 Ca at 2.16 Å, 2 Pr at 2.90 Å, 2 Sr at 2.90 Å

C) P1, 143.2 Å³ per formula unit, relative energy 33 meV/atom; a = 8.275 Å, b = 8.301 Å, c = 8.343 Å, α = 89.3 °, β = 89.3 °, γ = 89.4 °
   Sr: 8 to 11 O at 2.44–3.37 Å
   Ca: 7 to 8 O at 2.35–3.11 Å
   Pr: 6 O at 2.28–2.40 Å
   Sb: 6 O at 1.95–2.02 Å
   O: 1 Sb at 1.95–2.02 Å, 1 Pr at 2.28–2.40 Å, 0 to 2 Ca at 2.35–3.11 Å, 1 to 3 Sr at 2.44–3.37 Å

D) P-1, 140.9 Å³ per formula unit, relative energy 0 meV/atom; a = 5.749 Å, b = 5.935 Å, c = 8.260 Å, α = 90.0 °, β = 89.6 °, γ = 89.9 °
   Sr: 8 O at 2.49–2.97 Å
   Ca: 8 O at 2.35–3.00 Å
   Pr: 6 O at 2.29–2.36 Å
   Sb: 6 O at 1.98–2.01 Å
   O: 1 Sb at 1.98–2.01 Å, 1 Pr at 2.29–2.36 Å, 1 to 2 Ca at 2.35–3.00 Å, 1 to 2 Sr at 2.49–2.97 Å

E) F-43m, 149.1 Å³ per formula unit, relative energy 161 meV/atom; a = 8.418 Å
   Sr: 12 O at 2.98 Å
   Ca: 12 O at 2.98 Å
   Pr: 6 O at 2.25 Å
   Sb: 6 O at 1.95 Å
   O: 1 Sb at 1.95 Å, 1 Pr at 2.25 Å, 2 Sr at 2.98 Å, 2 Ca at 2.98 Å


Polymorphs of SrCaSi (±0.5 kcal/mol)

a) F-43m, 100.0 Å³ per formula unit, energy above the lowest 4.4 kcal/mol; a = 7.368 Å
   Sr (0.250, 0.750, 0.750): 4 Si at 3.19 Å, 6 Ca at 3.68 Å
   Ca (0.750, 0.750, 0.750): 4 Si at 3.19 Å, 6 Sr at 3.68 Å
   Si (0.500, 0.000, 0.000): 4 Sr at 3.19 Å, 4 Ca at 3.19 Å
b) Pnma, 89.7 Å³ per formula unit, energy above the lowest 0.0 kcal/mol; a = 8.061 Å, b = 4.902 Å, c = 9.084 Å
   Sr (0.522, 0.250, 0.178): 5 Si at 3.26–3.57 Å, 6 Ca at 3.60–3.78 Å, 4 Sr at 4.08–4.24 Å
   Ca (0.353, 0.750, 0.427): 4 Si at 3.03–3.08 Å, 6 Sr at 3.60–3.78 Å, 2 Ca at 3.66 Å
   Si (0.767, 0.250, 0.893): 4 Ca at 3.03–3.08 Å, 5 Sr at 3.26–3.57 Å


Polymorphs of SrCaSi4 (±4 kJ/mol)

A) I-4m2, 128.2 Å³ per formula unit, energy above the lowest 12.6 kJ/mol
   Sr: 12 Si at 3.13–3.29 Å, 4 Ca at 4.03 Å, 4 Sr at 4.34 Å
   Ca: 12 Si at 3.11–3.28 Å, 4 Sr at 4.03 Å, 4 Ca at 4.34 Å
   Si: 3 Si at 2.28–2.43 Å, 2 Sr at 3.13 Å, 4 Ca at 3.28 Å
   Si: 3 Si at 2.34–2.43 Å, 2 Ca at 3.11 Å, 4 Sr at 3.29 Å
B) P-3m1, 133.1 Å³ per formula unit, energy above the lowest 0.0 kJ/mol
   Sr: 12 Si at 3.13–3.77 Å, 6 Sr at 3.90 Å
   Ca: 6 Si at 3.03 Å, 6 Ca at 3.90 Å
   Si: 3 Si at 2.41 Å, 3 Sr at 3.13 Å
   Si: 3 Si at 2.41 Å, 3 Ca at 3.03 Å, 3 Sr at 3.77 Å


Polymorphs of SrCaSmFeO6 (±1.5 kcal/mol)

a) F-43m, 123.7 Å³ per formula unit, energy above the lowest 8.2 kcal/mol
   Sr: 12 O at 2.80 Å
   Ca: 6 O at 2.14 Å
   Sm: 12 O at 2.80 Å
   Fe: 6 O at 1.82 Å
   O: 1 Fe at 1.82 Å, 1 Ca at 2.14 Å, 2 Sm at 2.80 Å, 2 Sr at 2.80 Å
b) F-43m, 130.7 Å³ per formula unit, energy above the lowest 0.0 kcal/mol
   Sr: 12 O at 2.85 Å
   Ca: 12 O at 2.85 Å
   Sm: 6 O at 2.19 Å
   Fe: 6 O at 1.84 Å
   O: 1 Fe at 1.84 Å, 1 Sm at 2.19 Å, 2 Sr at 2.85 Å, 2 Ca at 2.85 Å